## Crystal structures (computed, ±5 kJ/mol per atom)

### Cs2KTaBr6
Space group Fm-3m (No. 225), 40 atoms in the conventional cell
Cell: a = 11.295 Å
Cs ×8 at 0.7500 0.2500 0.2500
K ×4 at 0.5000 0.5000 0.5000
Ta ×4 at 0.0000 0.0000 0.0000
Br ×24 at 0.2310 0.0000 0.0000
Volume 360.3 Å³ per formula unit, formation energy -1510 kJ/mol

### Ti5Sn3
Space group P6_3/mcm (No. 193), 16 atoms in the conventional cell
Cell: a = 8.006 Å, c = 5.426 Å
Ti ×6 at 0.2427 0.0000 0.2500
Ti ×4 at 0.3333 0.6667 0.0000
Sn ×6 at 0.6077 0.0000 0.2500
Volume 150.6 Å³ per formula unit, formation energy -349 kJ/mol

### Li5Ni5Ti2O12
Space group C2 (No. 5), 48 atoms in the conventional cell
Cell: a = 4.994 Å, b = 8.734 Å, c = 9.671 Å, β = 100.23 °
Li ×4 at 0.2465 0.0722 0.7510
Li ×4 at 0.7520 0.4222 0.2463
Li ×2 at 0.0000 0.0870 0.0000
Ti ×2 at 0.5000 0.2584 0.0000
Ti ×2 at 0.0000 0.2474 0.5000
Ni ×2 at 0.5000 0.4144 0.5000
Ni ×4 at 0.2496 0.2471 0.2466
Ni ×2 at 0.5000 0.0792 0.5000
Ni ×2 at 0.0000 0.4242 0.0000
O ×4 at 0.3826 0.4071 0.1227
O ×4 at 0.3642 0.2461 0.6191
O ×4 at 0.3969 0.0885 0.1150
O ×4 at 0.8785 0.4047 0.6193
O ×4 at 0.8765 0.2669 0.1121
O ×4 at 0.8798 0.0897 0.6212
Volume 207.6 Å³ per formula unit, formation energy -4860 kJ/mol

### Ce2Te4Cl2O11
Space group P-1 (No. 2), 38 atoms in the conventional cell
Cell: a = 8.072 Å, b = 9.478 Å, c = 10.418 Å, α = 108.54 °, β = 108.54 °, γ = 98.65 °
Ce ×2 at 0.8789 0.6194 0.6147
Ce ×2 at 0.3790 0.1105 0.1182
Te ×2 at 0.9900 0.7255 0.0027
Te ×2 at 0.7482 0.4927 0.1981
Te ×2 at 0.7940 0.9583 0.2606
Te ×2 at 0.4701 0.7652 0.4496
Cl ×2 at 0.6358 0.4021 0.8910
Cl ×2 at 0.0999 0.8682 0.3752
O ×2 at 0.5969 0.9871 0.1192
O ×2 at 0.6663 0.6817 0.4635
O ×2 at 0.4784 0.1438 0.3495
O ×2 at 0.8861 0.5052 0.3894
O ×2 at 0.8319 0.8541 0.0875
O ×2 at 0.9269 0.3943 0.1579
O ×2 at 0.1752 0.2616 0.1672
O ×2 at 0.9408 0.1530 0.3181
O ×2 at 0.6986 0.4137 0.5873
O ×2 at 0.5687 0.3224 0.1571
O ×2 at 0.1701 0.9027 0.0589
Volume 343.9 Å³ per formula unit, formation energy -3532 kJ/mol

### MnH2Se2O8
Space group P2_1/c (No. 14), 52 atoms in the conventional cell
Cell: a = 6.838 Å, b = 10.290 Å, c = 9.860 Å, β = 110.08 °
Mn ×4 at 0.6310 0.5264 0.3044
H ×4 at 0.1794 0.7903 0.3034
H ×4 at 0.8034 0.5363 0.9037
Se ×4 at 0.1553 0.5816 0.3509
Se ×4 at 0.6308 0.6813 0.9889
O ×4 at 0.2957 0.5270 0.2582
O ×4 at 0.9507 0.4945 0.3235
O ×4 at 0.3017 0.6067 0.5165
O ×4 at 0.0607 0.7296 0.2815
O ×4 at 0.5915 0.6694 0.1401
O ×4 at 0.7095 0.8241 0.9646
O ×4 at 0.4292 0.6343 0.8519
O ×4 at 0.8265 0.5744 0.0010
Volume 162.9 Å³ per formula unit, formation energy -1362 kJ/mol

### RbNbGe3O9
Space group P-6c2 (No. 188), 28 atoms in the conventional cell
Cell: a = 7.016 Å, c = 10.164 Å
Rb ×2 at 0.3333 0.6667 0.5000
Nb ×2 at 0.0000 0.0000 0.5000
Ge ×6 at 0.7416 0.6230 0.7500
O ×6 at 0.9301 0.5291 0.7500
O ×12 at 0.7670 0.7733 0.6103
Volume 216.6 Å³ per formula unit, formation energy -3041 kJ/mol

### Li2Cr3P4O14
Space group P2_1/c (No. 14), 46 atoms in the conventional cell
Cell: a = 7.313 Å, b = 7.988 Å, c = 9.299 Å, β = 106.95 °
Li ×4 at 0.1870 0.5754 0.6258
Cr ×4 at 0.6908 0.3723 0.0171
Cr ×2 at 0.5000 0.0000 0.0000
P ×4 at 0.9077 0.4648 0.7752
P ×4 at 0.6100 0.7113 0.7966
O ×4 at 0.3622 0.1171 0.1345
O ×4 at 0.1796 0.9183 0.8884
O ×4 at 0.1848 0.3593 0.1934
O ×4 at 0.1171 0.9906 0.3087
O ×4 at 0.4830 0.4072 0.1191
O ×4 at 0.1365 0.6620 0.1178
O ×4 at 0.4986 0.7898 0.1286
Volume 259.8 Å³ per formula unit, formation energy -5410 kJ/mol

### CuI2O6
Space group P2_1 (No. 4), 18 atoms in the conventional cell
Cell: a = 5.558 Å, b = 5.045 Å, c = 9.252 Å, β = 96.08 °
Cu ×2 at 0.2788 0.4046 0.2547
I ×2 at 0.7653 0.4981 0.0686
I ×2 at 0.7566 0.9856 0.4013
O ×2 at 0.9563 0.6519 0.5886
O ×2 at 0.3596 0.6056 0.4341
O ×2 at 0.4094 0.7163 0.7254
O ×2 at 0.1521 0.2064 0.0794
O ×2 at 0.0067 0.1320 0.7941
O ×2 at 0.4845 0.1901 0.8790
Volume 129.0 Å³ per formula unit, formation energy -396 kJ/mol

* * *

## Crystal structures (±0.05 eV per atom)

### CsMg6B
Space group Amm2 (No. 38), 16 atoms in the conventional cell
Cell: a = 3.291 Å, b = 8.595 Å, c = 14.619 Å
Cs ×2 at 0.0000 0.5000 0.6631; neighbours 2 Cs at 3.29 Å, 14 Mg at 3.42–4.75 Å, 2 B at 3.85 Å
Mg ×4 at 0.0000 0.3067 0.8677; neighbours 2 B at 2.39 Å, 8 Mg at 3.00–3.49 Å, 3 Cs at 3.42–4.75 Å
Mg ×2 at 0.0000 0.5000 0.2116; neighbours 10 Mg at 3.29–3.49 Å, 2 Cs at 4.36 Å
Mg ×4 at 0.5000 0.3351 0.0388; neighbours 1 B at 2.46 Å, 8 Mg at 2.83–3.43 Å, 2 Cs at 3.78 Å
Mg ×2 at 0.5000 0.5000 0.4111; neighbours 10 Mg at 3.17–3.43 Å, 2 Cs at 4.03 Å
B ×2 at 0.5000 0.5000 0.9015; neighbours 6 Mg at 2.39–2.46 Å, 2 Cs at 3.85 Å
Volume 206.8 Å³ per formula unit, formation energy 2.73 eV per formula unit

---

### MgPrBi2O6
Space group Pmn2_1 (No. 31), 20 atoms in the conventional cell
Cell: a = 8.351 Å, b = 5.996 Å, c = 5.743 Å
Pr ×2 at 0.0000 0.1807 0.0114; neighbours 8 O at 2.29–3.00 Å
Mg ×2 at 0.0000 0.7384 0.5084; neighbours 4 O at 1.98–2.35 Å
Bi ×4 at 0.2516 0.7359 0.0051; neighbours 6 O at 2.17–2.37 Å
O ×2 at 0.5000 0.6340 0.1372; neighbours 2 Bi at 2.29 Å, 1 Mg at 2.35 Å, 1 Pr at 2.42 Å
O ×4 at 0.1812 0.4241 0.1682; neighbours 2 Bi at 2.17–2.23 Å, 1 Pr at 2.29 Å
O ×4 at 0.8283 0.9235 0.3297; neighbours 1 Mg at 2.08 Å, 2 Bi at 2.28–2.37 Å, 2 Pr at 2.79–3.00 Å
O ×2 at 0.5000 0.1715 0.3404; neighbours 1 Mg at 1.98 Å, 1 Pr at 2.33 Å, 2 Bi at 2.37 Å
Volume 143.8 Å³ per formula unit, formation energy -19.61 eV per formula unit

---

### MgNi2P2O8
Space group Pm (No. 6), 13 atoms in the conventional cell
Cell: a = 4.836 Å, b = 6.208 Å, c = 4.840 Å, β = 113.25 °
Mg ×1 at 0.6670 0.5000 0.3411; neighbours 4 O at 1.94–2.09 Å
Ni ×2 at 0.9912 0.2351 0.0089; neighbours 6 O at 1.97–2.20 Å
P ×1 at 0.6305 0.0000 0.3688; neighbours 4 O at 1.54 Å
P ×1 at 0.3311 0.5000 0.6689; neighbours 4 O at 1.49–1.59 Å
O ×2 at 0.2273 0.2999 0.7687; neighbours 1 P at 1.49 Å, 1 Ni at 1.97 Å
O ×1 at 0.2846 0.0000 0.2407; neighbours 1 P at 1.54 Å, 2 Ni at 2.04 Å
O ×1 at 0.7587 0.0000 0.7143; neighbours 1 P at 1.54 Å, 2 Ni at 2.04 Å
O ×1 at 0.6865 0.5000 0.7778; neighbours 1 P at 1.59 Å, 1 Mg at 2.08 Å, 2 Ni at 2.20 Å
O ×2 at 0.7390 0.2032 0.2592; neighbours 1 P at 1.54 Å, 1 Mg at 1.94 Å, 1 Ni at 2.04 Å
O ×1 at 0.2256 0.5000 0.3141; neighbours 1 P at 1.59 Å, 1 Mg at 2.09 Å, 2 Ni at 2.20 Å
Volume 133.5 Å³ per formula unit, formation energy -29.70 eV per formula unit

---

### B5NH9
Space group Pnma (No. 62), 120 atoms in the conventional cell
Cell: a = 17.729 Å, b = 7.280 Å, c = 7.129 Å
B ×4 at 0.9989 0.2500 0.7870; neighbours 1 H at 1.19 Å, 1 N at 1.59 Å, 3 B at 1.72–1.85 Å
B ×4 at 0.9269 0.2500 0.6251; neighbours 1 H at 1.19 Å, 5 B at 1.72–1.76 Å
B ×8 at 0.0642 0.9511 0.2435; neighbours 2 H at 1.19–1.32 Å, 4 B at 1.75–1.86 Å
B ×8 at 0.1457 0.9508 0.0805; neighbours 2 H at 1.19–1.32 Å, 4 B at 1.75–1.86 Å
B ×8 at 0.1544 0.8751 0.3156; neighbours 1 H at 1.19 Å, 5 B at 1.75–1.82 Å
B ×4 at 0.8041 0.2500 0.8672; neighbours 1 H at 1.19 Å, 5 B at 1.72–1.75 Å
B ×4 at 0.8508 0.2500 0.0794; neighbours 1 H at 1.19 Å, 1 N at 1.58 Å, 3 B at 1.72–1.85 Å
H ×4 at 0.0094 0.2500 0.9519; neighbours 1 B at 1.19 Å
H ×4 at 0.9513 0.2500 0.4696; neighbours 1 B at 1.19 Å
H ×8 at 0.0404 0.0929 0.3014; neighbours 1 B at 1.19 Å
H ×8 at 0.0720 0.9604 0.0596; neighbours 2 B at 1.32 Å
H ×8 at 0.1737 0.0928 0.0349; neighbours 1 B at 1.19 Å
H ×4 at 0.1214 0.2500 0.7671; neighbours 1 N at 1.02 Å
H ×8 at 0.1909 0.9556 0.4301; neighbours 1 B at 1.19 Å
H ×4 at 0.7375 0.2500 0.8934; neighbours 1 B at 1.19 Å
H ×4 at 0.9126 0.2500 0.1450; neighbours 1 B at 1.19 Å
H ×4 at 0.3097 0.2500 0.1311; neighbours 1 N at 1.02 Å
H ×8 at 0.2531 0.3617 0.2720; neighbours 1 N at 1.02 Å
H ×8 at 0.5825 0.1382 0.9089; neighbours 1 N at 1.02 Å
N ×4 at 0.0770 0.2500 0.6764; neighbours 3 H at 1.02 Å, 1 B at 1.59 Å
N ×4 at 0.7878 0.2500 0.2368; neighbours 3 H at 1.02 Å, 1 B at 1.58 Å
Volume 115.0 Å³ per formula unit, formation energy -2.72 eV per formula unit